Relaxed crystal structures (computed, ±0.05 eV/atom)

### ZrCu5
Space group F-43m (No. 216), 24 atoms in the conventional cell
Cell: a = 6.840 Å
Zr ×4 at 0.0000 0.0000 0.5000
Cu ×4 at 0.2500 0.2500 0.2500
Cu ×16 at 0.1242 0.8758 0.1242
Volume 80.0 Å³ per formula unit, formation energy -0.106 eV/atom

---

### Zr14Cu51
Space group P-6 (No. 174), 65 atoms in the conventional cell
Cell: a = 11.204 Å, c = 8.250 Å
Zr ×2 at 0.3333 0.6667 0.1911
Zr ×3 at 0.4496 0.4009 0.5000
Zr ×3 at 0.2177 0.9473 0.5000
Zr ×3 at 0.8001 0.9938 0.0000
Zr ×3 at 0.8606 0.3352 0.0000
Cu ×3 at 0.3919 0.4881 0.0000
Cu ×3 at 0.2729 0.8472 0.0000
Cu ×6 at 0.5312 0.5932 0.2550
Cu ×6 at 0.1454 0.7397 0.2689
Cu ×1 at 0.0000 0.0000 0.5000
Cu ×1 at 0.6667 0.3333 0.5000
Cu ×6 at 0.4387 0.3377 0.1712
Cu ×6 at 0.2273 0.0010 0.1697
Cu ×2 at 0.0000 0.0000 0.2050
Cu ×2 at 0.6667 0.3333 0.2061
Cu ×6 at 0.8248 0.0427 0.3462
Cu ×6 at 0.8341 0.2828 0.3472
Cu ×3 at 0.4567 0.6636 0.5000
Volume 896.9 Å³ per formula unit, formation energy -0.139 eV/atom

---

### Zr3Cu8
Space group Pnma (No. 62), 44 atoms in the conventional cell
Cell: a = 7.868 Å, b = 8.081 Å, c = 9.969 Å
Zr ×8 at 0.0625 0.9463 0.3602
Zr ×4 at 0.4589 0.7500 0.4540
Cu ×8 at 0.3786 0.0775 0.3401
Cu ×8 at 0.1988 0.9992 0.0952
Cu ×4 at 0.2844 0.7500 0.2259
Cu ×4 at 0.1157 0.7500 0.5992
Cu ×4 at 0.3697 0.7500 0.7348
Cu ×4 at 0.3224 0.7500 0.9825
Volume 158.5 Å³ per formula unit, formation energy -0.139 eV/atom

---

### ZrCu
Space group Pm-3m (No. 221), 2 atoms in the conventional cell
Cell: a = 3.248 Å
Zr ×1 at 0.0000 0.0000 0.0000
Cu ×1 at 0.5000 0.5000 0.5000
Volume 34.3 Å³ per formula unit, formation energy -0.084 eV/atom

---

### Zr7Cu10
Space group Cmce (No. 64), 68 atoms in the conventional cell
Cell: a = 12.612 Å, b = 9.298 Å, c = 9.317 Å
Zr ×8 at 0.8090 0.5000 0.5000
Zr ×8 at 0.7500 0.7347 0.2500
Zr ×8 at 0.5000 0.6905 0.1949
Zr ×4 at 0.5000 0.5000 0.5000
Cu ×16 at 0.1449 0.4798 0.2051
Cu ×16 at 0.6454 0.7046 0.4916
Cu ×8 at 0.5000 0.8946 0.3990
Volume 273.1 Å³ per formula unit, formation energy -0.141 eV/atom

---

### ZrCu
Space group Cmcm (No. 63), 8 atoms in the conventional cell
Cell: a = 3.212 Å, b = 10.467 Å, c = 4.115 Å
Zr ×4 at 0.0000 0.3468 0.2500
Cu ×4 at 0.5000 0.5694 0.2500
Volume 34.6 Å³ per formula unit, formation energy -0.098 eV/atom

---

### ZrCu
Space group Cm (No. 8), 16 atoms in the conventional cell
Cell: a = 6.519 Å, b = 8.226 Å, c = 5.302 Å, β = 103.69 °
Zr ×2 at 0.9067 0.0000 0.0060
Zr ×2 at 0.4095 0.0000 0.9740
Zr ×4 at 0.5483 0.2779 0.5945
Cu ×2 at 0.7167 0.0000 0.4508
Cu ×2 at 0.3043 0.0000 0.4335
Cu ×4 at 0.6983 0.7490 0.1514
Volume 34.5 Å³ per formula unit, formation energy -0.104 eV/atom

---

### ZrCu3
Space group P6_3/mmc (No. 194), 8 atoms in the conventional cell
Cell: a = 5.643 Å, c = 4.217 Å
Zr ×2 at 0.6667 0.3333 0.2500
Cu ×6 at 0.3018 0.1509 0.7500
Volume 58.1 Å³ per formula unit, formation energy -0.044 eV/atom